# Relaxed crystal structure (computed, ±1.2 kcal/mol per atom)

### Tb3SnC
Space group I4mm (No. 107), 10 atoms in the conventional cell
Cell: a = 4.692 Å, c = 11.018 Å
Tb ×4; neighbours 2 C at 2.41 Å, 12 Tb at 3.32–4.69 Å, 4 Sn at 3.52–3.72 Å
Tb ×2; neighbours 1 C at 2.21 Å, 4 Sn at 3.32 Å, 12 Tb at 3.61–4.69 Å
Sn ×2; neighbours 12 Tb at 3.32–3.72 Å
C ×2; neighbours 5 Tb at 2.21–2.41 Å
Volume 121.3 Å³ per formula unit, formation energy -54 kcal/mol
Same arrangement of atoms: Pr3TlC